## T2AgSn (Fm-3m), T = La, Ce, Pm, Sm and Eu (calculated, machine-learned potential, ±1.2 kcal/mol per atom)

La2AgSn: a 7.718 Å; volume per formula unit 114.9 Å³; formation energy −54 kcal/mol. Ce2AgSn: a 7.620 Å; volume per formula unit 110.6 Å³; formation energy −51 kcal/mol. Pm2AgSn: a 7.469 Å; volume per formula unit 104.2 Å³; formation energy −56 kcal/mol. Sm2AgSn: a 7.462 Å; volume per formula unit 103.9 Å³; formation energy −57 kcal/mol. Eu2AgSn: a 7.754 Å; volume per formula unit 116.5 Å³; formation energy −51 kcal/mol.

* * *

## X2AgTl (Fm-3m), X = La, Ce, Pr, Nd, Pm, Gd, Dy and Tm (±5 kJ/mol per atom)

| compound | a (Å) | volume per formula unit (Å³) | shortest distance from X (Å) | formation energy (kJ/mol) |
| --- | --- | --- | --- | --- |
| La2AgTl | 7.751 | 116.4 | 3.36 | -153 |
| Ce2AgTl | 7.663 | 112.5 | 3.32 | -141 |
| Pr2AgTl | 7.602 | 109.8 | 3.29 | -155 |
| Nd2AgTl | 7.563 | 108.2 | 3.27 | -157 |
| Pm2AgTl | 7.520 | 106.3 | 3.26 | -159 |
| Gd2AgTl | 7.437 | 102.8 | 3.22 | -158 |
| Dy2AgTl | 7.360 | 99.7 | 3.19 | -161 |
| Tm2AgTl | 7.287 | 96.7 | 3.16 | -156 |

* * *

## G2Al3Ge4 (Cmce), G = Ce, Gd, Tb, Dy and Ho (±1.2 kcal/mol per atom)

compound   a (Å)  b (Å)   c (Å)  energy of formation (kcal/mol)
Ce2Al3Ge4  6.016  14.997  7.880  -117
Gd2Al3Ge4  5.973  14.800  7.802  -106
Tb2Al3Ge4  5.947  14.751  7.781  -105
Dy2Al3Ge4  5.944  14.715  7.773  -103
Ho2Al3Ge4  5.936  14.669  7.763  -102

* * *

## Ce2R2In (P4/mbm), R = Ni, Pd and Pt (±5 kJ/mol per atom)

compound: Ce2Ni2In, Ce2Pd2In, Ce2Pt2In
a (Å): 7.529, 7.714, 7.770
c (Å): 3.715, 3.824, 3.828
volume per formula unit (Å³): 105.3, 113.8, 115.5
shortest distance from R (Å): 2.61, 2.80, 2.87
formation energy from the elements (kJ/mol): −265, −433, −520

* * *

## Q2AuP2O (C2/m), Q = La, Ce, Pr and Nd (±3 kJ/mol per atom)

| compound | a (Å) | b (Å) | c (Å) | β (°) | formation energy from the elements (kJ/mol) |
| --- | --- | --- | --- | --- | --- |
| La2AuP2O | 15.307 | 4.261 | 10.043 | 130.9 | -1087 |
| Ce2AuP2O | 15.087 | 4.221 | 9.913 | 130.7 | -1085 |
| Pr2AuP2O | 14.956 | 4.207 | 9.870 | 130.7 | -1073 |
| Nd2AuP2O | 14.884 | 4.188 | 9.822 | 130.7 | -1070 |

* * *

## X2CN2O2 (P-3m1), X = Ce, Pr, Eu and Yb (±0.7 kcal/mol per atom)

compound  a (Å)  c (Å)  X–O distance (Å)  formation energy (kcal/mol)
Ce2CN2O2  3.918  8.318  2.35              -369
Pr2CN2O2  3.889  8.289  2.34              -365
Eu2CN2O2  3.782  8.211  2.27              -329
Yb2CN2O2  3.630  8.082  2.18              -352